Crystal structures (computed, ±1.2 kcal/mol per atom)

### Mg14AlBi
Space group P-6m2 (No. 187), 16 atoms in the conventional cell
Cell: a = 6.339 Å, c = 10.368 Å
Mg ×3 at 0.9970 0.4985 0.0000; neighbours 10 Mg at 3.10–3.20 Å, 2 Al at 3.17 Å
Mg ×3 at 0.9998 0.4999 0.5000; neighbours 10 Mg at 3.17–3.24 Å, 2 Bi at 3.17 Å
Mg ×6 at 0.1677 0.8323 0.2417; neighbours 10 Mg at 3.10–3.24 Å, 1 Al at 3.11 Å, 1 Bi at 3.25 Å
Mg ×2 at 0.6667 0.3333 0.2508; neighbours 12 Mg at 3.17 Å
Al ×1 at 0.0000 0.0000 0.0000; neighbours 12 Mg at 3.11–3.17 Å
Bi ×1 at 0.0000 0.0000 0.5000; neighbours 12 Mg at 3.17–3.25 Å
Volume 360.8 Å³ per formula unit, formation energy -6 kcal/mol
Same arrangement of atoms: Mg14VW, KMg14Y, LiMg14Al, Mg14CdSi

---

### Sr6Ca2Mn5Fe3O24
Space group P2 (No. 3), 40 atoms in the conventional cell
Cell: a = 7.569 Å, b = 7.565 Å, c = 7.594 Å, β = 90.00 °
Sr ×2 at 0.2497 0.2502 0.7492; neighbours 12 O at 2.67–2.69 Å
Sr ×2 at 0.7504 0.2503 0.7491; neighbours 12 O at 2.67–2.71 Å
Sr ×2 at 0.7504 0.7495 0.7492; neighbours 12 O at 2.66–2.69 Å
Ca ×2 at 0.2488 0.7484 0.7471; neighbours 12 O at 2.62–2.70 Å
Mn ×1 at 0.0000 0.5010 0.0000; neighbours 6 O at 1.88–1.90 Å
Mn ×1 at 0.5000 0.9981 0.5000; neighbours 6 O at 1.87–1.91 Å
Mn ×1 at 0.0000 0.9980 0.5000; neighbours 6 O at 1.88–1.91 Å
Mn ×1 at 0.5000 0.5009 0.5000; neighbours 6 O at 1.89 Å
Mn ×1 at 0.0000 0.5007 0.5000; neighbours 6 O at 1.89 Å
Fe ×1 at 0.5000 0.9982 0.0000; neighbours 6 O at 1.87–1.90 Å
Fe ×1 at 0.0000 0.9981 0.0000; neighbours 6 O at 1.88–1.91 Å
Fe ×1 at 0.5000 0.5012 0.0000; neighbours 6 O at 1.89–1.91 Å
O ×2 at 0.4979 0.9969 0.7497; neighbours 1 Mn at 1.90 Å, 1 Fe at 1.90 Å, 1 Ca at 2.66 Å, 3 Sr at 2.67–2.71 Å
O ×2 at 0.0022 0.9970 0.7488; neighbours 1 Mn at 1.89 Å, 1 Fe at 1.91 Å, 1 Ca at 2.65 Å, 3 Sr at 2.67–2.70 Å
O ×2 at 0.4977 0.5034 0.7487; neighbours 1 Mn at 1.89 Å, 1 Fe at 1.91 Å, 1 Ca at 2.64 Å, 3 Sr at 2.67–2.71 Å
O ×2 at 0.0028 0.5039 0.7495; neighbours 2 Mn at 1.89 Å, 1 Ca at 2.62 Å, 3 Sr at 2.66–2.71 Å
O ×1 at 0.5000 0.2492 0.0000; neighbours 2 Fe at 1.90 Å, 4 Sr at 2.69 Å
O ×1 at 0.0000 0.2505 0.0000; neighbours 1 Mn at 1.89 Å, 1 Fe at 1.91 Å, 4 Sr at 2.68 Å
O ×1 at 0.5000 0.7508 0.0000; neighbours 2 Fe at 1.87–1.89 Å, 2 Sr at 2.69 Å, 2 Ca at 2.70 Å
O ×1 at 0.0000 0.7496 0.0000; neighbours 1 Fe at 1.88 Å, 1 Mn at 1.88 Å, 2 Sr at 2.68 Å, 2 Ca at 2.69 Å
O ×1 at 0.5000 0.2501 0.5000; neighbours 2 Mn at 1.90 Å, 4 Sr at 2.68 Å
O ×1 at 0.0000 0.2508 0.5000; neighbours 2 Mn at 1.89–1.91 Å, 4 Sr at 2.67 Å
O ×1 at 0.5000 0.7504 0.5000; neighbours 2 Mn at 1.87 Å, 2 Ca at 2.67 Å, 2 Sr at 2.68 Å
O ×1 at 0.0000 0.7501 0.5000; neighbours 2 Mn at 1.88 Å, 2 Ca at 2.66 Å, 2 Sr at 2.67 Å
O ×2 at 0.2509 0.9973 0.9989; neighbours 2 Fe at 1.89 Å, 3 Sr at 2.68–2.71 Å, 1 Ca at 2.68 Å
O ×2 at 0.2494 0.5030 0.9989; neighbours 1 Mn at 1.89 Å, 1 Fe at 1.90 Å, 1 Ca at 2.67 Å, 3 Sr at 2.67–2.70 Å
O ×2 at 0.2502 0.9972 0.5016; neighbours 2 Mn at 1.89 Å, 1 Ca at 2.65 Å, 3 Sr at 2.67–2.70 Å
O ×2 at 0.2497 0.5039 0.5015; neighbours 2 Mn at 1.89 Å, 1 Ca at 2.63 Å, 3 Sr at 2.66–2.70 Å
Volume 434.8 Å³ per formula unit, formation energy -2215 kcal/mol